Crystal structure (computed, ±0.007 eV/atom)

### Na
Space group P1 (No. 1), 8 atoms in the conventional cell
Cell: a = 7.264 Å, b = 7.264 Å, c = 7.271 Å, α = 109.43 °, β = 109.40 °, γ = 109.51 °
Na ×1 at 0.5002 0.5046 0.9999; neighbours 8 Na at 3.63 Å
Na ×1 at 0.0010 0.5020 0.5043; neighbours 8 Na at 3.63 Å
Na ×1 at 0.0034 0.0011 0.5009; neighbours 8 Na at 3.63 Å
Na ×1 at 0.5020 0.0056 0.0015; neighbours 9 Na at 3.63–4.14 Å
Na ×1 at 0.5017 0.9984 0.4983; neighbours 8 Na at 3.63 Å
Na ×1 at 0.4964 0.4956 0.4963; neighbours 8 Na at 3.63 Å
Na ×1 at 0.9987 0.4976 0.0031; neighbours 9 Na at 3.63–4.14 Å
Na ×1 at 0.9965 0.9950 0.9957; neighbours 8 Na at 3.63 Å
Volume 37.0 Å³ per formula unit, formation energy 0.001 eV/atom